Z5Ge3C, Z = Nd, Sm, Tb, Dy, Ho, Er, Tm and Lu, space group P6_3/mcm (No. 193) (computed, ±0.05 eV/atom)

{"compound": "Nd5Ge3C", "a (Å)": "8.731", "c (Å)": "6.630", "formation energy (eV/atom)": "−0.760"}
{"compound": "Sm5Ge3C", "a (Å)": "8.636", "c (Å)": "6.514", "formation energy (eV/atom)": "−0.786"}
{"compound": "Tb5Ge3C", "a (Å)": "8.484", "c (Å)": "6.421", "formation energy (eV/atom)": "−0.844"}
{"compound": "Dy5Ge3C", "a (Å)": "8.427", "c (Å)": "6.385", "formation energy (eV/atom)": "−0.861"}
{"compound": "Ho5Ge3C", "a (Å)": "8.378", "c (Å)": "6.357", "formation energy (eV/atom)": "−0.874"}
{"compound": "Er5Ge3C", "a (Å)": "8.337", "c (Å)": "6.331", "formation energy (eV/atom)": "−0.880"}
{"compound": "Tm5Ge3C", "a (Å)": "8.302", "c (Å)": "6.295", "formation energy (eV/atom)": "−0.874"}
{"compound": "Lu5Ge3C", "a (Å)": "8.219", "c (Å)": "6.260", "formation energy (eV/atom)": "−0.849"}

---

Crystal structure (±5 kJ/mol per atom)

### Ca7Ge6
Space group Pnma (No. 62), 52 atoms in the conventional cell
Cell: a = 7.387 Å, b = 22.239 Å, c = 8.049 Å
Ca ×8; neighbours 6 Ge at 2.96–3.14 Å, 10 Ca at 3.48–4.25 Å
Ca ×8; neighbours 7 Ge at 3.15–3.47 Å, 10 Ca at 3.60–4.31 Å
Ca ×8; neighbours 7 Ge at 3.06–3.33 Å, 10 Ca at 3.67–4.31 Å
Ca ×4; neighbours 6 Ge at 2.93–3.44 Å, 8 Ca at 3.48–3.66 Å
Ge ×8; neighbours 2 Ge at 2.52–2.57 Å, 7 Ca at 2.99–3.47 Å
Ge ×8; neighbours 1 Ge at 2.57 Å, 8 Ca at 3.05–3.40 Å
Ge ×4; neighbours 1 Ge at 2.55 Å, 8 Ca at 2.93–3.44 Å
Ge ×4; neighbours 1 Ge at 2.55 Å, 8 Ca at 2.99–3.26 Å
Volume 330.5 Å³ per formula unit, formation energy -813 kJ/mol